Mixtures of solids and their lowest-energy products at 0 K (computed)

OsTe2 + 2 Ca = Os + 2 CaTe
Formation energies (eV): OsTe2 -0.513; Ca 0.000; Os 0.000; CaTe -3.788.
ΔE = 1×(0.000) + 2×(-3.788) − 1×(-0.513) − 2×(0.000) ≈ -7.06 ± 0.19 eV

As2S3 + 2 Bi = 2 As + Bi2S3
Formation energies (eV): As2S3 -0.91; Bi 0.00; As 0.00; Bi2S3 -1.49.
ΔE = 2×(0.00) + 1×(-1.49) − 1×(-0.91) − 2×(0.00) = -0.58 ± 0.2 eV

OsS2 + 3 Ni = Os + Ni3S2
Formation energies (eV): OsS2 -1.44; Ni 0.00; Os 0.00; Ni3S2 -2.31.
ΔE = 1×(0.00) + 1×(-2.31) − 1×(-1.44) − 3×(0.00) = -0.87 ± 0.2 eV


P2Se5 + 5 Ba → 2 P + 5 BaSe
Formation energies (kJ/mol): P2Se5 -25.8; Ba 0.0; P 0.0; BaSe -462.1.
ΔE = 2×(0.0) + 5×(-462.1) − 1×(-25.8) − 5×(0.0) ≈ -2285 ± 40 kJ/mol

LiCl + Ta: no products of lower energy found

LuCl3 + W: no products of lower energy found

SmBr3 + 3 Rb → Sm + 3 RbBr
Formation energies (kJ/mol): SmBr3 -828.6; Rb 0.0; Sm 0.0; RbBr -388.6.
ΔE = 1×(0.0) + 3×(-388.6) − 1×(-828.6) − 3×(0.0) ≈ -337 ± 13 kJ/mol

Sc2O3 + K: no products of lower energy found

2 RhF3 + 3 Ni → 2 Rh + 3 NiF2
Formation energies (kJ/mol): RhF3 -634; Ni 0; Rh 0; NiF2 -660.
ΔE = 2×(0) + 3×(-660) − 2×(-634) − 3×(0) = -712 ± 20 kJ/mol

YCl3 + Pd: no products of lower energy found

Gd2O3 + ZnO: no products of lower energy found